Lowest-energy products of mixtures of solids, 0 K (computed, from a machine-learned potential)

5 PdTe2 + 5 Zr → 2 PdTe + ZrPd3 + 4 ZrTe2   -274 ± 18 kcal/mol
CdCl2 + PdCl2: no products of lower energy found
Ac2S3 + FeS: no products of lower energy found
K2O + CeO2: no products of lower energy found

Np2Se5 + OsSe2: no products of lower energy found

MnO2 + Au: no products of lower energy found

La2Te3 + Tm = 2 LaTe + TmTe
Formation energies (kcal/mol): La2Te3 -211; Tm 0; LaTe -82; TmTe -73.
ΔE = 2×(-82) + 1×(-73) − 1×(-211) − 1×(0) = -26 ± 5 kcal/mol

CeBr3 + NiBr2: no products of lower energy found
KBr + Ac: no products of lower energy found
EuI2 + Ga: no products of lower energy found
TiS2 + MnS: no products of lower energy found
FeBr2 + 2 Tl ⟶ Fe + 2 TlBr   -96 ± 10 kJ/mol
2 PdCl2 + Zr ⟶ 2 Pd + ZrCl4   -628 ± 13 kJ/mol
PdI2 + EuI2: no products of lower energy found
CaCl2 + IrCl3: no products of lower energy found

DyCl3 + TlCl3: no products of lower energy found

2 TlBr + Be ⟶ 2 Tl + BeBr2
Formation energies (kJ/mol): TlBr -165; Be 0; Tl 0; BeBr2 -354.
ΔE = 2×(0) + 1×(-354) − 2×(-165) − 1×(0) = -24 ± 10 kJ/mol

4 HgBr2 + 2 Ti ⟶ 2 Hg + Hg2Br2 + 2 TiBr3
Formation energies (kJ/mol): HgBr2 -162.7; Ti 0.0; Hg 0.0; Hg2Br2 -190.6; TiBr3 -540.2.
ΔE = 2×(0.0) + 1×(-190.6) + 2×(-540.2) − 4×(-162.7) − 2×(0.0) ≈ -620 ± 30 kJ/mol

3 HgF2 + 2 Eu ⟶ 3 Hg + 2 EuF3
Formation energies (kJ/mol): HgF2 -446; Eu 0; Hg 0; EuF3 -1609.
ΔE = 3×(0) + 2×(-1609) − 3×(-446) − 2×(0) = -1880 ± 20 kJ/mol

CaS + Cu: no products of lower energy found
PCl5 + RbCl: no products of lower energy found
Ag2S + 2 Rb -> 2 Ag + Rb2S   -321 ± 16 kJ/mol
BiBr3 + WBr6: no products of lower energy found

Bi2O3 + Ru: no products of lower energy found
3 PaBr5 + 5 Tb -> 3 Pa + 5 TbBr3   -292 ± 10 kcal/mol
12 SmBr3 + 5 Zn -> 2 Sm6Br13 + 5 ZnBr2   -24 ± 18 kcal/mol
Hf3N4 + Mg3N2 -> 3 MgHfN2   -58 ± 9 kcal/mol
HfCl4 + PCl3: no products of lower energy found
3 Tl2O + 2 Gd -> 6 Tl + Gd2O3   -323 ± 5 kcal/mol